## Crystal structures (computed, from a machine-learned potential, ±1.2 kcal/mol per atom)

### Mg14CrGa
Space group P-6m2 (No. 187), 16 atoms in the conventional cell
Cell: a = 6.274 Å, c = 10.075 Å
Mg ×3 at 0.6676 0.8338 0.0000; neighbours 10 Mg at 3.10–3.15 Å, 2 Cr at 3.14 Å
Mg ×3 at 0.6650 0.8325 0.5000; neighbours 10 Mg at 3.10–3.15 Å, 2 Ga at 3.14 Å
Mg ×6 at 0.8298 0.1702 0.2496; neighbours 10 Mg at 3.07–3.20 Å, 1 Cr at 3.08 Å, 1 Ga at 3.08 Å
Mg ×2 at 0.3333 0.6667 0.2498; neighbours 12 Mg at 3.10–3.14 Å
Cr ×1 at 0.6667 0.3333 0.0000; neighbours 12 Mg at 3.08–3.14 Å
Ga ×1 at 0.6667 0.3333 0.5000; neighbours 12 Mg at 3.08–3.14 Å
Volume 343.5 Å³ per formula unit, formation energy 17 kcal/mol
Same arrangement of atoms: Mg14MoCo, SrMg14Ga, Mg14MoBi, SrMg14W

### MgCrGaO4
Space group Amm2 (No. 38), 14 atoms in the conventional cell
Cell: a = 2.944 Å, b = 6.273 Å, c = 8.117 Å
Mg ×2 at 0.0000 0.0000 0.7034; neighbours 4 O at 1.89–2.04 Å
Cr ×2 at 0.5000 0.0000 0.4161; neighbours 5 O at 1.88–2.00 Å
Ga ×2 at 0.0000 0.0000 0.0299; neighbours 6 O at 1.94–2.07 Å
O ×2 at 0.5000 0.0000 0.8500; neighbours 2 Mg at 1.89 Å, 2 Ga at 2.07 Å
O ×4 at 0.0000 0.8119 0.4984; neighbours 1 Ga at 1.97 Å, 2 Cr at 2.00 Å, 1 Mg at 2.04 Å
O ×2 at 0.5000 0.0000 0.1848; neighbours 1 Cr at 1.88 Å, 2 Ga at 1.94 Å
Volume 74.9 Å³ per formula unit, formation energy −349 kcal/mol

### MgCrGaO4
Space group Amm2 (No. 38), 14 atoms in the conventional cell
Cell: a = 2.897 Å, b = 6.296 Å, c = 8.142 Å
Mg ×2 at 0.0000 0.5000 0.2984; neighbours 4 O at 1.90–2.00 Å
Cr ×2 at 0.0000 0.5000 0.9734; neighbours 6 O at 1.96–2.02 Å
Ga ×2 at 0.5000 0.5000 0.5881; neighbours 5 O at 1.81–2.01 Å
O ×4 at 0.0000 0.8136 0.9968; neighbours 1 Cr at 1.98 Å, 1 Mg at 2.00 Å, 2 Ga at 2.01 Å
O ×2 at 0.5000 0.5000 0.8109; neighbours 1 Ga at 1.81 Å, 2 Cr at 1.96 Å
O ×2 at 0.5000 0.5000 0.1465; neighbours 2 Mg at 1.90 Å, 2 Cr at 2.02 Å
Volume 74.2 Å³ per formula unit, formation energy −372 kcal/mol

### Cr3Ga2N4
Space group Pnna (No. 52), 36 atoms in the conventional cell
Cell: a = 6.270 Å, b = 8.755 Å, c = 7.535 Å
Cr ×8 at 0.5642 0.2369 0.4153; neighbours 4 N at 1.89–1.98 Å, 2 Cr at 2.50–2.56 Å
Cr ×4 at 0.7500 0.5000 0.2090; neighbours 4 N at 1.83–1.88 Å, 2 Cr at 2.56 Å
Ga ×4 at 0.7500 0.5000 0.5917; neighbours 2 N at 1.98 Å
Ga ×4 at 0.5467 0.2500 0.7500; neighbours 2 N at 2.07 Å
N ×8 at 0.9906 0.4083 0.7235; neighbours 3 Cr at 1.88–1.98 Å, 1 Ga at 1.98 Å
N ×8 at 0.3474 0.3483 0.9364; neighbours 3 Cr at 1.83–1.93 Å, 1 Ga at 2.07 Å
Volume 103.4 Å³ per formula unit, formation energy −4 kcal/mol

### CrGa2N3
Space group Cmc2_1 (No. 36), 24 atoms in the conventional cell
Cell: a = 9.508 Å, b = 5.640 Å, c = 5.136 Å
Cr ×4 at 0.5000 0.1526 0.9874; neighbours 4 N at 1.96–1.98 Å
Ga ×8 at 0.1682 0.1606 0.9938; neighbours 4 N at 1.94–1.96 Å
N ×8 at 0.1668 0.1647 0.3727; neighbours 3 Ga at 1.94–1.95 Å, 1 Cr at 1.98 Å
N ×4 at 0.5000 0.1765 0.3676; neighbours 2 Ga at 1.96 Å, 2 Cr at 1.96 Å
Volume 68.9 Å³ per formula unit, formation energy −55 kcal/mol

### Ni2CrGa3S8
Space group Cm (No. 8), 28 atoms in the conventional cell
Cell: a = 23.782 Å, b = 3.570 Å, c = 6.135 Å, β = 96.95 °
Cr ×2 at 0.8711 0.0000 0.3561; neighbours 6 S at 2.35–2.57 Å
Ga ×2 at 0.8981 0.5000 0.8372; neighbours 4 S at 2.28–2.39 Å
Ga ×2 at 0.6068 0.5000 0.7667; neighbours 4 S at 2.21–2.29 Å
Ga ×2 at 0.6089 0.0000 0.2759; neighbours 4 S at 2.21–2.30 Å
Ni ×2 at 0.7482 0.5000 0.1536; neighbours 6 S at 2.32–2.82 Å
Ni ×2 at 0.7511 0.0000 0.6698; neighbours 6 S at 2.35–2.55 Å
S ×2 at 0.5630 0.5000 0.4127; neighbours 3 Ga at 2.29 Å
S ×2 at 0.5653 0.0000 0.9196; neighbours 3 Ga at 2.29 Å
S ×2 at 0.9397 0.0000 0.6860; neighbours 2 Ga at 2.29 Å, 1 Cr at 2.44 Å
S ×2 at 0.9217 0.5000 0.2083; neighbours 1 Ga at 2.28 Å, 2 Cr at 2.39 Å
S ×2 at 0.8187 0.5000 0.5568; neighbours 1 Ga at 2.39 Å, 3 Ni at 2.55–2.82 Å, 2 Cr at 2.57 Å
S ×2 at 0.8036 0.0000 0.0429; neighbours 1 Cr at 2.35 Å, 3 Ni at 2.37–2.47 Å
S ×2 at 0.7024 0.0000 0.3133; neighbours 1 Ga at 2.21 Å, 3 Ni at 2.35–2.36 Å
S ×2 at 0.7004 0.5000 0.8010; neighbours 1 Ga at 2.21 Å, 3 Ni at 2.32–2.35 Å
Volume 258.5 Å³ per formula unit, formation energy −235 kcal/mol

### SrCr9Ga3O19
Space group P6_3/mmc (No. 194), 64 atoms in the conventional cell
Cell: a = 5.784 Å, c = 22.527 Å
Sr ×2 at 0.3333 0.6667 0.7500; neighbours 12 O at 2.74–2.90 Å
Cr ×12 at 0.6638 0.8319 0.8923; neighbours 6 O at 1.91–2.04 Å
Cr ×4 at 0.3333 0.6667 0.1925; neighbours 6 O at 1.96–1.99 Å, 1 Cr at 2.59 Å
Cr ×2 at 0.0000 0.0000 0.0000; neighbours 6 O at 1.97 Å
Ga ×4 at 0.3333 0.6667 0.0281; neighbours 4 O at 1.86–1.87 Å
Ga ×2 at 0.0000 0.0000 0.2500; neighbours 5 O at 1.83–2.19 Å
O ×4 at 0.0000 0.0000 0.1526; neighbours 3 Cr at 1.96 Å, 1 Ga at 2.19 Å
O ×4 at 0.3333 0.6667 0.9449; neighbours 1 Ga at 1.87 Å, 3 Cr at 2.04 Å
O ×12 at 0.6865 0.8433 0.0530; neighbours 1 Ga at 1.86 Å, 3 Cr at 1.97–2.04 Å
O ×6 at 0.6356 0.8178 0.2500; neighbours 1 Ga at 1.83 Å, 2 Cr at 1.99 Å, 2 Sr at 2.90 Å
O ×12 at 0.9880 0.4940 0.1514; neighbours 3 Cr at 1.91–1.96 Å, 1 Sr at 2.74 Å
Volume 326.4 Å³ per formula unit, formation energy −1793 kcal/mol

### CrGa7P8
Space group P-42m (No. 111), 16 atoms in the conventional cell
Cell: a = 5.466 Å, c = 10.822 Å
Cr ×1 at 0.5000 0.5000 0.0000; neighbours 4 P at 2.35 Å
Ga ×1 at 0.0000 0.0000 0.0000; neighbours 4 P at 2.35 Å
Ga ×1 at 0.0000 0.0000 0.5000; neighbours 4 P at 2.36 Å
Ga ×1 at 0.5000 0.5000 0.5000; neighbours 4 P at 2.36 Å
Ga ×4 at 0.0000 0.5000 0.7510; neighbours 4 P at 2.36 Å
P ×4 at 0.2503 0.7497 0.8767; neighbours 1 Cr at 2.35 Å, 3 Ga at 2.35 Å
P ×4 at 0.2500 0.7500 0.3747; neighbours 4 Ga at 2.36 Å
Volume 323.3 Å³ per formula unit, formation energy −147 kcal/mol

---

## Crystal structure

### Cr3GaP4
Space group P-43m (No. 215), 8 atoms in the conventional cell
Cell: a = 5.409 Å
Cr ×3; neighbours 4 P at 2.33 Å
Ga ×1; neighbours 4 P at 2.37 Å
P ×4; neighbours 3 Cr at 2.33 Å, 1 Ga at 2.37 Å
Volume 158.3 Å³ per formula unit, formation energy 3 kcal/mol